Crystal structures (computed, from a machine-learned potential, ±0.05 eV/atom)

KCa3
Space group Fm-3m (No. 225), 16 atoms in the conventional cell
Cell: a = 9.124 Å
K ×4; neighbours 14 Ca at 3.95–4.56 Å
Ca ×8; neighbours 4 Ca at 3.95 Å, 4 K at 3.95 Å
Ca ×4; neighbours 8 Ca at 3.95 Å, 6 K at 4.56 Å
Volume 189.9 Å³ per formula unit, formation energy 0.154 eV/atom
Same arrangement of atoms: CsCa3, Li3Sn, Mg3Tb, Mg3Ac

---

Li8FeS6
Space group P2_1 (No. 4), 30 atoms in the conventional cell
Cell: a = 6.658 Å, b = 13.311 Å, c = 6.678 Å, β = 117.83 °
Li ×2; neighbours 4 S at 2.39–2.47 Å
Li ×2; neighbours 4 S at 2.41–2.52 Å
Li ×2; neighbours 4 S at 2.41–2.49 Å
Li ×2; neighbours 4 S at 2.41–2.49 Å
Li ×2; neighbours 4 S at 2.39–2.47 Å
Li ×2; neighbours 4 S at 2.41–2.53 Å
Li ×2; neighbours 4 S at 2.40–2.50 Å
Li ×2; neighbours 4 S at 2.40–2.64 Å
Fe ×2; neighbours 4 S at 2.18–2.28 Å
S ×2; neighbours 1 Fe at 2.18 Å, 4 Li at 2.41–2.49 Å
S ×2; neighbours 7 Li at 2.39–2.43 Å
S ×2; neighbours 1 Fe at 2.28 Å, 6 Li at 2.43–2.64 Å
S ×2; neighbours 7 Li at 2.39–2.43 Å
S ×2; neighbours 1 Fe at 2.18 Å, 4 Li at 2.41–2.49 Å
S ×2; neighbours 1 Fe at 2.20 Å, 4 Li at 2.41–2.45 Å
Volume 261.7 Å³ per formula unit, formation energy -1.222 eV/atom

---

Ba2CuSO2
Space group P4/mmm (No. 123), 6 atoms in the conventional cell
Cell: a = 3.962 Å, c = 7.218 Å
Ba ×2 at 0.0000 0.0000 0.7553; neighbours 4 O at 2.71 Å, 4 S at 3.31 Å
Cu ×1 at 0.5000 0.5000 0.5000; neighbours 4 O at 1.98 Å
S ×1 at 0.5000 0.5000 0.0000; neighbours 8 Ba at 3.31 Å
O ×2 at 0.5000 0.0000 0.5000; neighbours 2 Cu at 1.98 Å, 4 Ba at 2.71 Å
Volume 113.3 Å³ per formula unit, formation energy -2.094 eV/atom
Same arrangement of atoms: Sr2CuTeO2, Ba2CuSeO2

Li3Fe8B8O24
Space group P1 (No. 1), 43 atoms in the conventional cell
Cell: a = 5.124 Å, b = 8.998 Å, c = 9.862 Å, α = 90.54 °, β = 90.33 °, γ = 91.09 °
Li ×1 at 0.8306 0.1780 0.8956; neighbours 4 O at 1.94–2.08 Å
Li ×1 at 0.6539 0.3339 0.6233; neighbours 5 O at 1.88–2.34 Å
Li ×1 at 0.3490 0.6674 0.3576; neighbours 5 O at 1.87–2.48 Å
Fe ×1 at 0.8646 0.8544 0.3684; neighbours 5 O at 1.91–2.15 Å
Fe ×1 at 0.8209 0.5098 0.8691; neighbours 5 O at 1.98–2.20 Å
Fe ×1 at 0.6827 0.0001 0.1273; neighbours 5 O at 1.88–2.16 Å
Fe ×1 at 0.6724 0.6771 0.6200; neighbours 5 O at 1.86–2.09 Å
Fe ×1 at 0.3241 0.3254 0.3736; neighbours 5 O at 1.86–2.06 Å
Fe ×1 at 0.3256 0.9907 0.8667; neighbours 5 O at 1.82–2.09 Å
Fe ×1 at 0.1412 0.1425 0.6159; neighbours 5 O at 1.91–2.21 Å
Fe ×1 at 0.1696 0.4907 0.1156; neighbours 5 O at 1.86–2.21 Å
B ×1 at 0.8290 0.5046 0.3784; neighbours 3 O at 1.35–1.40 Å
B ×1 at 0.8300 0.8359 0.8690; neighbours 3 O at 1.34–1.40 Å
B ×1 at 0.6461 0.0024 0.6228; neighbours 3 O at 1.35–1.38 Å
B ×1 at 0.6737 0.6648 0.1296; neighbours 3 O at 1.36–1.38 Å
B ×1 at 0.3583 0.9979 0.3662; neighbours 3 O at 1.35–1.39 Å
B ×1 at 0.3295 0.3220 0.8675; neighbours 3 O at 1.36–1.40 Å
B ×1 at 0.1669 0.4959 0.6131; neighbours 3 O at 1.35–1.40 Å
B ×1 at 0.1780 0.1679 0.1150; neighbours 3 O at 1.35–1.39 Å
O ×1 at 0.9056 0.5051 0.6511; neighbours 1 B at 1.40 Å, 2 Fe at 2.00–2.20 Å, 1 Li at 2.01 Å
O ×1 at 0.9166 0.1590 0.0953; neighbours 1 B at 1.35 Å, 1 Fe at 1.88 Å, 1 Li at 2.02 Å
O ×1 at 0.7870 0.8014 0.1589; neighbours 1 B at 1.38 Å, 2 Fe at 1.90–2.15 Å
O ×1 at 0.7701 0.8780 0.5740; neighbours 1 B at 1.38 Å, 2 Fe at 1.92–2.10 Å
O ×1 at 0.7682 0.1369 0.6256; neighbours 1 B at 1.35 Å, 1 Li at 1.88 Å, 1 Fe at 1.91 Å
O ×1 at 0.8261 0.5546 0.0756; neighbours 1 B at 1.38 Å, 2 Fe at 1.90–2.07 Å
O ×1 at 0.6752 0.3815 0.3902; neighbours 1 B at 1.35 Å, 1 Fe at 1.86 Å, 1 Li at 2.34 Å
O ×1 at 0.6908 0.9607 0.9105; neighbours 1 B at 1.40 Å, 2 Fe at 1.94–2.16 Å, 1 Li at 2.08 Å
O ×1 at 0.7348 0.6434 0.4125; neighbours 1 B at 1.39 Å, 2 Fe at 2.05–2.09 Å, 1 Li at 2.06 Å
O ×1 at 0.6948 0.7137 0.8180; neighbours 1 B at 1.38 Å, 2 Fe at 1.98–2.02 Å
O ×1 at 0.5909 0.3325 0.8468; neighbours 1 B at 1.36 Å, 2 Li at 1.94–2.23 Å, 1 Fe at 1.98 Å
O ×1 at 0.6124 0.0160 0.3218; neighbours 1 B at 1.38 Å, 2 Fe at 1.96–2.02 Å
O ×1 at 0.3943 0.9867 0.6700; neighbours 1 B at 1.38 Å, 2 Fe at 1.97–2.00 Å
O ×1 at 0.4187 0.6365 0.1580; neighbours 1 B at 1.36 Å, 1 Fe at 1.86 Å, 1 Li at 2.02 Å
O ×1 at 0.2910 0.2954 0.1723; neighbours 1 B at 1.39 Å, 2 Fe at 1.96–2.01 Å
O ×1 at 0.2637 0.3569 0.5784; neighbours 1 B at 1.39 Å, 2 Fe at 2.06 Å, 1 Li at 2.06 Å
O ×1 at 0.3230 0.6178 0.6037; neighbours 1 B at 1.35 Å, 1 Fe at 1.86 Å, 1 Li at 2.48 Å
O ×1 at 0.3369 0.0555 0.0710; neighbours 1 B at 1.38 Å, 2 Fe at 1.93–2.09 Å
O ×1 at 0.1884 0.4371 0.9225; neighbours 1 B at 1.38 Å, 2 Fe at 1.96–2.07 Å
O ×1 at 0.2379 0.8637 0.3685; neighbours 1 B at 1.35 Å, 1 Li at 1.87 Å, 1 Fe at 1.91 Å
O ×1 at 0.2296 0.1234 0.4103; neighbours 1 B at 1.39 Å, 2 Fe at 1.91–2.09 Å
O ×1 at 0.1898 0.1915 0.8345; neighbours 1 B at 1.40 Å, 1 Li at 1.94 Å, 2 Fe at 1.98–2.21 Å
O ×1 at 0.0912 0.8365 0.8789; neighbours 1 B at 1.34 Å, 1 Fe at 1.82 Å
O ×1 at 0.0883 0.4950 0.3355; neighbours 1 B at 1.40 Å, 2 Fe at 2.00–2.21 Å, 1 Li at 2.04 Å
Volume 454.6 Å³ per formula unit, formation energy -2.164 eV/atom

SmCu2Si2
Space group I4/mmm (No. 139), 10 atoms in the conventional cell
Cell: a = 4.012 Å, c = 9.901 Å
Sm ×2 at 0.0000 0.0000 0.0000; neighbours 10 Si at 3.07–3.77 Å, 8 Cu at 3.19 Å, 4 Sm at 4.01 Å
Cu ×4 at 0.0000 0.5000 0.2500; neighbours 4 Si at 2.39 Å, 4 Cu at 2.84 Å, 4 Sm at 3.19 Å
Si ×4 at 0.5000 0.5000 0.1191; neighbours 1 Si at 2.36 Å, 4 Cu at 2.39 Å, 5 Sm at 3.07–3.77 Å
Volume 79.7 Å³ per formula unit, formation energy -0.621 eV/atom
Same arrangement of atoms: PrCo2Si2, ErIr2Si2, ErCo2Si2, DyNi2Si2

Yb3H
Space group P1 (No. 1), 8 atoms in the conventional cell
Cell: a = 6.484 Å, b = 6.492 Å, c = 6.525 Å, α = 60.54 °, β = 80.78 °, γ = 71.20 °
Yb ×1 at 0.7586 0.7818 0.9571; neighbours 1 H at 2.54 Å
Yb ×1 at 0.7495 0.1335 0.2837; neighbours 2 H at 2.24–2.62 Å
Yb ×1 at 0.7670 0.4526 0.6362; neighbours 1 H at 2.58 Å
Yb ×1 at 0.2778 0.2923 0.9673; neighbours 2 H at 2.22–2.56 Å
Yb ×1 at 0.2718 0.9504 0.6223; neighbours 2 H at 2.22–2.63 Å
Yb ×1 at 0.2708 0.6087 0.2814; neighbours 2 H at 2.23–2.61 Å
H ×1 at 0.3852 0.2365 0.3019; neighbours 4 Yb at 2.22–2.24 Å
H ×1 at 0.5194 0.5440 0.9501; neighbours 6 Yb at 2.54–2.63 Å
Volume 113.2 Å³ per formula unit, formation energy -0.147 eV/atom

Ca3Ti2N4
Space group C2/c (No. 15), 36 atoms in the conventional cell
Cell: a = 11.005 Å, b = 8.365 Å, c = 5.576 Å, β = 91.52 °
Ca ×8 at 0.6103 0.3680 0.0296; neighbours 6 N at 2.49–2.86 Å
Ca ×4 at 0.5000 0.1049 0.7500; neighbours 6 N at 2.48–2.58 Å
Ti ×8 at 0.2984 0.8812 0.5923; neighbours 4 N at 1.95–2.11 Å, 1 Ti at 2.64 Å
N ×8 at 0.6195 0.3279 0.5391; neighbours 2 Ti at 2.03–2.11 Å, 5 Ca at 2.55–2.86 Å
N ×8 at 0.3414 0.9215 0.9290; neighbours 2 Ti at 1.95 Å, 4 Ca at 2.48–2.66 Å
Volume 128.3 Å³ per formula unit, formation energy -1.115 eV/atom

Li16Cu3Mn15O36
Space group P1 (No. 1), 70 atoms in the conventional cell
Cell: a = 8.486 Å, b = 8.996 Å, c = 10.327 Å, α = 97.59 °, β = 96.63 °, γ = 117.94 °
Li: neighbours 4 to 5 O at 1.83–2.41 Å
Mn: neighbours 6 O at 1.84–2.33 Å
Cu: neighbours 6 O at 1.93–2.42 Å
O: neighbours 2 to 3 Mn at 1.84–2.33 Å, 0 to 3 Li at 1.83–2.41 Å, 0 to 1 Cu at 1.93–2.42 Å
Volume 676.0 Å³ per formula unit, formation energy -2.002 eV/atom

SiCl4
Space group P2_1/c (No. 14), 20 atoms in the conventional cell
Cell: a = 9.478 Å, b = 6.243 Å, c = 9.541 Å, β = 102.99 °
Si ×4 at 0.7510 0.0750 0.6421; neighbours 4 Cl at 2.01 Å
Cl ×4 at 0.5844 0.9218 0.6973; neighbours 1 Si at 2.01 Å
Cl ×4 at 0.9234 0.0704 0.8098; neighbours 1 Si at 2.01 Å
Cl ×4 at 0.8021 0.9259 0.4731; neighbours 1 Si at 2.01 Å
Cl ×4 at 0.6934 0.3800 0.5890; neighbours 1 Si at 2.01 Å
Volume 137.5 Å³ per formula unit, formation energy -1.480 eV/atom

Pu3I
Space group P6_3/mmc (No. 194), 8 atoms in the conventional cell
Cell: a = 6.650 Å, c = 5.729 Å
Pu ×6 at 0.3312 0.1656 0.7500; neighbours 4 I at 3.33–3.46 Å
I ×2 at 0.6667 0.3333 0.2500; neighbours 12 Pu at 3.33–3.46 Å
Volume 109.7 Å³ per formula unit, formation energy -0.104 eV/atom
Same arrangement of atoms: Pr3I